# Relaxed crystal structures (calculated, ±5 kJ/mol per atom)

### Mg14HfNbO16
Space group P4/mmm (No. 123), 32 atoms in the conventional cell
Cell: a = 8.530 Å, c = 4.281 Å
Hf ×1 at 0.0000 0.0000 0.0000; neighbours 6 O at 2.14–2.21 Å
Mg ×2 at 0.5000 0.0000 0.0000; neighbours 6 O at 2.02–2.14 Å
Mg ×4 at 0.5000 0.7522 0.5000; neighbours 6 O at 2.11–2.15 Å
Mg ×4 at 0.0000 0.7439 0.5000; neighbours 6 O at 2.08–2.18 Å
Mg ×4 at 0.7472 0.7472 0.0000; neighbours 6 O at 2.11–2.16 Å
Nb ×1 at 0.5000 0.5000 0.0000; neighbours 6 O at 2.14–2.24 Å
O ×4 at 0.7630 0.5000 0.0000; neighbours 5 Mg at 2.02–2.14 Å, 1 Nb at 2.24 Å
O ×4 at 0.7413 0.0000 0.0000; neighbours 5 Mg at 2.06–2.16 Å, 1 Hf at 2.21 Å
O ×4 at 0.7499 0.7499 0.5000; neighbours 6 Mg at 2.13 Å
O ×1 at 0.5000 0.5000 0.5000; neighbours 2 Nb at 2.14 Å, 4 Mg at 2.15 Å
O ×2 at 0.5000 0.0000 0.5000; neighbours 6 Mg at 2.08–2.14 Å
O ×1 at 0.0000 0.0000 0.5000; neighbours 2 Hf at 2.14 Å, 4 Mg at 2.18 Å
Volume 311.5 Å³ per formula unit, formation energy −8658 kJ/mol

---

### BaTb2Mn2O7
Space group C2/m (No. 12), 48 atoms in the conventional cell
Cell: a = 5.506 Å, b = 20.251 Å, c = 5.402 Å, β = 90.02 °
Ba ×4 at 0.2615 0.0000 0.7478; neighbours 12 O at 2.65–3.20 Å
Tb ×8 at 0.2754 0.1841 0.7416; neighbours 8 O at 2.17–2.88 Å
Mn ×8 at 0.2557 0.3980 0.7521; neighbours 6 O at 1.94–2.27 Å
O ×4 at 0.0000 0.1201 0.5000; neighbours 2 Mn at 1.95 Å, 2 Tb at 2.38 Å, 2 Ba at 3.13 Å
O ×4 at 0.0000 0.3971 0.5000; neighbours 2 Mn at 1.96 Å, 2 Tb at 2.44 Å, 2 Ba at 2.80 Å
O ×8 at 0.6756 0.2120 0.7376; neighbours 4 Tb at 2.17–2.88 Å, 1 Mn at 2.27 Å
O ×4 at 0.0000 0.1238 0.0000; neighbours 2 Mn at 1.95 Å, 2 Tb at 2.40 Å, 2 Ba at 3.20 Å
O ×4 at 0.7798 0.0000 0.7552; neighbours 2 Mn at 2.07 Å, 4 Ba at 2.65–2.85 Å
O ×4 at 0.0000 0.3942 0.0000; neighbours 2 Mn at 1.94 Å, 2 Tb at 2.45 Å, 2 Ba at 2.86 Å
Volume 150.6 Å³ per formula unit, formation energy −3501 kJ/mol

---

### SmH4C6O8
Space group P2_1/c (No. 14), 76 atoms in the conventional cell
Cell: a = 6.999 Å, b = 16.643 Å, c = 6.895 Å, β = 101.74 °
Sm ×4 at 0.2419 0.5796 0.9907; neighbours 9 O at 2.35–2.71 Å
H ×4 at 0.4853 0.6793 0.7308; neighbours 1 O at 0.97 Å
H ×4 at 0.0903 0.1162 0.8478; neighbours 1 O at 0.98 Å
H ×4 at 0.9206 0.0865 0.9515; neighbours 1 O at 0.98 Å
H ×4 at 0.2772 0.7174 0.6931; neighbours 1 O at 0.97 Å
C ×4 at 0.3759 0.5332 0.4415; neighbours 1 O at 1.25 Å, 2 C at 1.45 Å
C ×4 at 0.2264 0.2551 0.8552; neighbours 1 O at 1.24 Å, 2 C at 1.47 Å
C ×4 at 0.4777 0.5097 0.6396; neighbours 1 O at 1.26 Å, 2 C at 1.45 Å
C ×4 at 0.1699 0.3736 0.9115; neighbours 1 O at 1.27 Å, 2 C at 1.43–1.46 Å
C ×4 at 0.0628 0.2999 0.9071; neighbours 1 O at 1.26 Å, 2 C at 1.43–1.47 Å
C ×4 at 0.3321 0.3319 0.8530; neighbours 1 O at 1.24 Å, 2 C at 1.46–1.48 Å
O ×4 at 0.4678 0.5168 0.8186; neighbours 1 C at 1.26 Å, 2 Sm at 2.40–2.71 Å
O ×4 at 0.2291 0.5712 0.3555; neighbours 1 C at 1.25 Å, 1 Sm at 2.54 Å
O ×4 at 0.3583 0.6757 0.7675; neighbours 2 H at 0.97 Å, 1 Sm at 2.47 Å
O ×4 at 0.9755 0.0810 0.8330; neighbours 2 H at 0.98 Å, 1 Sm at 2.43 Å
O ×4 at 0.1192 0.4424 0.9628; neighbours 1 C at 1.27 Å, 2 Sm at 2.43–2.64 Å
O ×4 at 0.2711 0.1840 0.8329; neighbours 1 C at 1.24 Å
O ×4 at 0.8988 0.2882 0.9501; neighbours 1 C at 1.26 Å, 1 Sm at 2.48 Å
O ×4 at 0.4962 0.3482 0.8213; neighbours 1 C at 1.24 Å, 1 Sm at 2.35 Å
Volume 196.6 Å³ per formula unit, formation energy −2175 kJ/mol

# Relaxed crystal structures (±0.03 eV/atom)

Mo2P2O11
Space group Pnma (No. 62), 60 atoms in the conventional cell
Cell: a = 12.660 Å, b = 6.305 Å, c = 10.383 Å
Mo ×4 at 0.2488 0.2500 0.0183
Mo ×4 at 0.0009 0.2500 0.2802
P ×4 at 0.9707 0.7500 0.1922
P ×4 at 0.1558 0.7500 0.0124
O ×4 at 0.4132 0.2500 0.6386
O ×4 at 0.1053 0.2500 0.9182
O ×8 at 0.0359 0.0550 0.7229
O ×4 at 0.6642 0.7500 0.8540
O ×8 at 0.7259 0.9436 0.4734
O ×4 at 0.8852 0.7500 0.8101
O ×4 at 0.0870 0.7500 0.8975
O ×4 at 0.5449 0.2500 0.0678
O ×4 at 0.6714 0.7500 0.1089
Volume 207.2 Å³ per formula unit, formation energy -2.177 eV/atom

Li7Mn5O12
Space group P-1 (No. 2), 48 atoms in the conventional cell
Cell: a = 5.901 Å, b = 6.375 Å, c = 11.758 Å, α = 75.07 °, β = 85.51 °, γ = 76.06 °
Li ×1 at 0.0000 0.5000 0.0000
Li ×1 at 0.5000 0.5000 0.5000
Li ×2 at 0.3231 0.1842 0.9163
Li ×2 at 0.8273 0.1796 0.4258
Li ×2 at 0.0097 0.4998 0.2566
Li ×2 at 0.5170 0.5055 0.7541
Li ×2 at 0.8317 0.1720 0.9089
Li ×2 at 0.3477 0.1661 0.4223
Mn ×1 at 0.0000 0.5000 0.5000
Mn ×1 at 0.5000 0.5000 0.0000
Mn ×2 at 0.6789 0.8330 0.8376
Mn ×2 at 0.1738 0.8314 0.3379
Mn ×2 at 0.1718 0.8337 0.8372
Mn ×2 at 0.6622 0.8270 0.3359
O ×2 at 0.8945 0.8465 0.2083
O ×2 at 0.4342 0.8454 0.7260
O ×2 at 0.7374 0.5172 0.8792
O ×2 at 0.2328 0.5151 0.3775
O ×2 at 0.0958 0.1636 0.0581
O ×2 at 0.5694 0.1659 0.5475
O ×2 at 0.3966 0.8471 0.2085
O ×2 at 0.9051 0.8434 0.7146
O ×2 at 0.2759 0.5188 0.8854
O ×2 at 0.7759 0.5118 0.3860
O ×2 at 0.5559 0.1841 0.0398
O ×2 at 0.0648 0.1814 0.5417
Volume 207.4 Å³ per formula unit, formation energy -2.177 eV/atom

ZrNO6
Space group C2/m (No. 12), 32 atoms in the conventional cell
Cell: a = 9.673 Å, b = 7.268 Å, c = 6.976 Å, β = 98.80 °
Zr ×4 at 0.8130 0.0000 0.0770
N ×4 at 0.7157 0.0000 0.4123
O ×4 at 0.0320 0.0000 0.1077
O ×8 at 0.7020 0.2088 0.9128
O ×4 at 0.6348 0.0000 0.2490
O ×4 at 0.8476 0.0000 0.3958
O ×4 at 0.6755 0.0000 0.5654
Volume 121.2 Å³ per formula unit, formation energy -1.297 eV/atom

### Li4Ni3Ti2O10
Space group P1 (No. 1), 38 atoms in the conventional cell
Cell: a = 6.406 Å, b = 7.700 Å, c = 7.702 Å, α = 83.87 °, β = 66.27 °, γ = 89.80 °
Li ×1; neighbours 6 O at 2.05–2.14 Å
Li ×1; neighbours 6 O at 2.03–2.26 Å
Li ×1; neighbours 6 O at 1.99–2.27 Å
Li ×1; neighbours 6 O at 1.96–2.35 Å
Li ×1; neighbours 6 O at 2.05–2.32 Å
Li ×1; neighbours 6 O at 2.02–2.44 Å
Li ×1; neighbours 6 O at 1.98–2.24 Å
Li ×1; neighbours 6 O at 1.95–2.40 Å
Ti ×1; neighbours 6 O at 1.88–2.09 Å, 1 Ti at 2.83 Å
Ti ×1; neighbours 6 O at 1.85–2.12 Å, 1 Ti at 2.83 Å
Ti ×1; neighbours 6 O at 1.79–2.13 Å, 1 Ti at 2.89 Å
Ti ×1; neighbours 6 O at 1.79–2.13 Å, 1 Ti at 2.89 Å
Ni ×1; neighbours 6 O at 1.86–1.92 Å
Ni ×1; neighbours 6 O at 1.87–2.10 Å
Ni ×1; neighbours 6 O at 1.99–2.10 Å
Ni ×1; neighbours 6 O at 1.90–2.10 Å
Ni ×1; neighbours 6 O at 2.03–2.09 Å
Ni ×1; neighbours 6 O at 2.02–2.09 Å
O ×1; neighbours 3 Ni at 1.89–2.06 Å, 1 Li at 2.11 Å, 1 Ti at 2.12 Å
O ×1; neighbours 1 Ti at 1.87 Å, 4 Li at 1.96–2.14 Å, 1 Ni at 2.08 Å
O ×1; neighbours 1 Ni at 1.88 Å, 1 Ti at 1.96 Å, 4 Li at 1.99–2.44 Å
O ×1; neighbours 1 Ti at 1.98 Å, 2 Ni at 1.99–2.02 Å, 3 Li at 2.03–2.23 Å
O ×1; neighbours 3 Ni at 1.91–2.10 Å, 1 Ti at 2.09 Å, 1 Li at 2.14 Å
O ×1; neighbours 2 Ti at 1.85–1.97 Å, 3 Li at 2.02–2.15 Å
O ×1; neighbours 2 Ni at 1.87–1.90 Å, 1 Ti at 2.13 Å, 2 Li at 2.19–2.35 Å
O ×1; neighbours 3 Ni at 1.86–2.09 Å, 1 Ti at 2.04 Å, 1 Li at 2.14 Å
O ×1; neighbours 3 Ni at 1.88–2.09 Å, 1 Ti at 2.00 Å, 1 Li at 2.06 Å
O ×1; neighbours 2 Ti at 1.94 Å, 4 Li at 2.05–2.32 Å
O ×1; neighbours 2 Ti at 1.88–1.92 Å, 3 Li at 2.08 Å
O ×1; neighbours 1 Ti at 1.96 Å, 3 Ni at 2.04–2.10 Å, 2 Li at 2.08–2.13 Å
O ×1; neighbours 3 Ni at 1.90–2.10 Å, 1 Ti at 2.06 Å, 2 Li at 2.10–2.40 Å
O ×1; neighbours 1 Ti at 1.92 Å, 2 Ni at 2.00–2.03 Å, 3 Li at 2.06–2.21 Å
O ×1; neighbours 2 Ti at 1.92–1.97 Å, 4 Li at 2.09–2.26 Å
O ×1; neighbours 3 Ni at 1.94–2.08 Å, 1 Ti at 1.98 Å, 1 Li at 2.07 Å
O ×1; neighbours 2 Ni at 1.87–1.91 Å, 1 Ti at 2.13 Å, 2 Li at 2.24–2.27 Å
O ×1; neighbours 1 Ti at 1.79 Å, 3 Li at 1.95–2.13 Å, 1 Ni at 2.06 Å
O ×1; neighbours 1 Ti at 1.79 Å, 3 Li at 1.98–2.04 Å, 1 Ni at 2.06 Å
O ×1; neighbours 3 Ni at 1.94–2.09 Å, 1 Ti at 1.99 Å, 1 Li at 2.05 Å
Volume 172.7 Å³ per formula unit, formation energy -2.186 eV/atom

---

### La2Si2O5
Space group P1 (No. 1), 9 atoms in the conventional cell
Cell: a = 4.700 Å, b = 4.733 Å, c = 6.412 Å, α = 106.34 °, β = 99.97 °, γ = 90.18 °
La ×1; neighbours 8 O at 2.37–3.19 Å, 1 Si at 3.01 Å
La ×1; neighbours 7 O at 2.46–2.69 Å
Si ×1; neighbours 2 O at 1.68 Å, 1 Si at 2.51 Å
Si ×1; neighbours 3 O at 1.63–1.67 Å, 1 Si at 2.51 Å, 1 La at 3.01 Å
O ×1; neighbours 1 Si at 1.69 Å, 3 La at 2.53–2.70 Å
O ×1; neighbours 1 Si at 1.63 Å, 3 La at 2.41–3.02 Å
O ×1; neighbours 1 Si at 1.68 Å, 3 La at 2.46–2.69 Å
O ×1; neighbours 1 Si at 1.67 Å, 3 La at 2.37–2.68 Å
O ×1; neighbours 1 Si at 1.63 Å, 3 La at 2.40–3.19 Å
Volume 134.6 Å³ per formula unit, formation energy -2.992 eV/atom

# Reactions of Y2O3 with oxides of group 14 (±0.18 eV)

element  reaction                 energy per formula unit of product (eV)
Si       2 SiO2 + Y2O3 = Y2Si2O7  -1.10
Ge       2 GeO2 + Y2O3 = Y2Ge2O7  -1.19
Sn       2 SnO2 + Y2O3 = Y2Sn2O7  -0.91
Pb       2 PbO2 + Y2O3 = Pb2Y2O7  -0.61

# Reactions of Ta2O5 with oxides of the 3d metals (±0.15 eV)

element	reaction	energy per formula unit of product (eV)
Mn	MnO + Ta2O5 → MnTa2O6	−0.74
Co	CoO + Ta2O5 → CoTa2O6	−0.52
Ni	NiO + Ta2O5 → NiTa2O6	−0.37
Cu	CuO + Ta2O5 → CuTa2O6	−0.06
Zn	ZnO + Ta2O5 → ZnTa2O6	−0.30

# Reactions of Ce2O3 with oxides of group 13 (±8 kJ/mol)

element: B, Al, Ga
reaction: B2O3 + Ce2O3 ⟶ 2 CeBO3, Al2O3 + Ce2O3 ⟶ 2 CeAlO3, Ga2O3 + Ce2O3 ⟶ 2 CeGaO3
energy per formula unit of product (kJ/mol): -99, -54, -35